# Crystal structures (calculated, from a machine-learned potential, ±0.03 eV per atom)

Na3Mo2Ge3O12
Space group P-1 (No. 2), 80 atoms in the conventional cell
Cell: a = 10.639 Å, b = 10.654 Å, c = 10.702 Å, α = 109.38 °, β = 109.30 °, γ = 109.34 °
Na ×2 at 0.6265 0.7528 0.3774; neighbours 8 O at 2.38–2.61 Å
Na ×2 at 0.8774 0.2550 0.1262; neighbours 8 O at 2.39–2.61 Å
Na ×2 at 0.8736 0.1264 0.7487; neighbours 8 O at 2.39–2.62 Å
Na ×2 at 0.6245 0.3773 0.2537; neighbours 8 O at 2.38–2.61 Å
Na ×2 at 0.7491 0.1217 0.3755; neighbours 8 O at 2.39–2.60 Å
Na ×2 at 0.2505 0.3758 0.1275; neighbours 8 O at 2.39–2.59 Å
Ge ×2 at 0.2495 0.6250 0.3736; neighbours 4 O at 1.74–1.77 Å
Ge ×2 at 0.3733 0.1250 0.2494; neighbours 4 O at 1.74–1.77 Å
Ge ×2 at 0.6236 0.2477 0.8729; neighbours 4 O at 1.73–1.77 Å
Ge ×2 at 0.1246 0.3742 0.7498; neighbours 4 O at 1.74–1.76 Å
Ge ×2 at 0.8753 0.7516 0.6257; neighbours 4 O at 1.74–1.76 Å
Ge ×2 at 0.2507 0.1261 0.8745; neighbours 4 O at 1.73–1.76 Å
Mo ×1 at 0.0000 0.0000 0.0000; neighbours 6 O at 1.96 Å
Mo ×1 at 0.0000 0.0000 0.5000; neighbours 6 O at 1.99–2.03 Å
Mo ×1 at 0.5000 0.5000 0.5000; neighbours 6 O at 1.98–2.03 Å
Mo ×1 at 0.5000 0.0000 0.0000; neighbours 6 O at 1.96 Å
Mo ×1 at 0.5000 0.5000 0.0000; neighbours 6 O at 1.95–1.97 Å
Mo ×1 at 0.0000 0.5000 0.5000; neighbours 6 O at 1.96–1.97 Å
Mo ×1 at 0.5000 0.0000 0.5000; neighbours 6 O at 1.99–2.03 Å
Mo ×1 at 0.0000 0.5000 0.0000; neighbours 6 O at 1.99–2.03 Å
O ×2 at 0.6157 0.9184 0.6054; neighbours 1 Ge at 1.74 Å, 1 Mo at 2.00 Å, 2 Na at 2.39–2.56 Å
O ×2 at 0.8071 0.3866 0.4907; neighbours 1 Ge at 1.77 Å, 1 Mo at 1.96 Å, 2 Na at 2.43–2.58 Å
O ×2 at 0.4184 0.6024 0.1110; neighbours 1 Ge at 1.77 Å, 1 Mo at 1.95 Å, 2 Na at 2.46–2.59 Å
O ×2 at 0.8167 0.0113 0.8981; neighbours 1 Ge at 1.76 Å, 1 Mo at 1.96 Å, 2 Na at 2.42–2.60 Å
O ×2 at 0.9898 0.1878 0.6016; neighbours 1 Ge at 1.74 Å, 1 Mo at 1.99 Å, 2 Na at 2.42–2.55 Å
O ×2 at 0.1052 0.1150 0.9215; neighbours 1 Ge at 1.76 Å, 1 Mo at 1.96 Å, 2 Na at 2.41–2.62 Å
O ×2 at 0.5081 0.1112 0.1919; neighbours 1 Ge at 1.77 Å, 1 Mo at 1.96 Å, 2 Na at 2.43–2.60 Å
O ×2 at 0.0787 0.1918 0.1833; neighbours 1 Ge at 1.76 Å, 1 Mo at 1.96 Å, 2 Na at 2.40–2.58 Å
O ×2 at 0.4138 0.3119 0.2988; neighbours 1 Ge at 1.74 Å, 1 Mo at 2.03 Å, 2 Na at 2.38–2.52 Å
O ×2 at 0.1026 0.4874 0.1889; neighbours 1 Ge at 1.74 Å, 1 Mo at 2.03 Å, 2 Na at 2.39–2.49 Å
O ×2 at 0.8131 0.3022 0.9170; neighbours 1 Ge at 1.74 Å, 1 Mo at 2.00 Å, 2 Na at 2.39–2.55 Å
O ×2 at 0.6125 0.1948 0.0104; neighbours 1 Ge at 1.77 Å, 1 Mo at 1.97 Å, 2 Na at 2.42–2.61 Å
O ×2 at 0.7992 0.9128 0.3106; neighbours 1 Ge at 1.73 Å, 1 Mo at 2.03 Å, 2 Na at 2.39–2.53 Å
O ×2 at 0.8881 0.9006 0.5866; neighbours 1 Ge at 1.75 Å, 1 Mo at 1.99 Å, 2 Na at 2.42–2.55 Å
O ×2 at 0.3991 0.5846 0.3879; neighbours 1 Ge at 1.75 Å, 1 Mo at 1.98 Å, 2 Na at 2.42–2.55 Å
O ×2 at 0.6895 0.6039 0.4899; neighbours 1 Ge at 1.74 Å, 1 Mo at 2.01 Å, 2 Na at 2.42–2.53 Å
O ×2 at 0.6945 0.0096 0.1115; neighbours 1 Ge at 1.76 Å, 1 Mo at 1.97 Å, 2 Na at 2.44–2.61 Å
O ×2 at 0.6829 0.5786 0.1926; neighbours 1 Ge at 1.76 Å, 1 Mo at 1.96 Å, 2 Na at 2.39–2.61 Å
O ×2 at 0.8851 0.4903 0.3070; neighbours 1 Ge at 1.76 Å, 1 Mo at 1.97 Å, 2 Na at 2.40–2.56 Å
O ×2 at 0.6970 0.1852 0.5815; neighbours 1 Ge at 1.75 Å, 1 Mo at 1.99 Å, 2 Na at 2.39–2.53 Å
O ×2 at 0.9890 0.3055 0.3843; neighbours 1 Ge at 1.76 Å, 1 Mo at 1.97 Å, 2 Na at 2.40–2.60 Å
O ×2 at 0.5135 0.8968 0.3119; neighbours 1 Ge at 1.73 Å, 1 Mo at 2.03 Å, 2 Na at 2.38–2.51 Å
O ×2 at 0.0840 0.3860 0.8973; neighbours 1 Ge at 1.75 Å, 1 Mo at 1.99 Å, 2 Na at 2.41–2.58 Å
O ×2 at 0.6031 0.6842 0.9892; neighbours 1 Ge at 1.76 Å, 1 Mo at 1.97 Å, 2 Na at 2.41–2.59 Å
Volume 234.6 Å³ per formula unit, formation energy -40.14 eV per formula unit

MgTb2Nb2O8
Space group C2/m (No. 12), 26 atoms in the conventional cell
Cell: a = 11.546 Å, b = 6.026 Å, c = 5.225 Å, β = 112.78 °
Tb ×4 at 0.2327 0.5000 0.6744; neighbours 6 O at 2.21–2.37 Å
Mg ×2 at 0.5000 0.5000 0.5000; neighbours 6 O at 2.04–2.15 Å
Nb ×4 at 0.5000 0.2208 0.0000; neighbours 6 O at 1.98–2.18 Å, 1 Nb at 2.66 Å
O ×4 at 0.3818 0.0000 0.0714; neighbours 2 Nb at 2.04 Å, 1 Tb at 2.21 Å
O ×8 at 0.3853 0.2686 0.6087; neighbours 1 Nb at 1.98 Å, 1 Mg at 2.15 Å, 2 Tb at 2.26–2.37 Å
O ×4 at 0.3999 0.5000 0.0818; neighbours 1 Mg at 2.04 Å, 2 Nb at 2.18 Å, 1 Tb at 2.25 Å
Volume 167.6 Å³ per formula unit, formation energy -42.28 eV per formula unit

* * *

# Crystal structures (±0.05 eV/atom)

Mg3Cr2N4
Space group C2/c (No. 15), 36 atoms in the conventional cell
Cell: a = 9.933 Å, b = 7.257 Å, c = 5.497 Å, β = 90.41 °
Mg ×8 at 0.6139 0.3786 0.4712; neighbours 5 N at 2.13–2.44 Å
Mg ×4 at 0.5000 0.0987 0.2500; neighbours 6 N at 2.21–2.28 Å
Cr ×8 at 0.3082 0.8699 0.1072; neighbours 4 N at 1.91–1.97 Å, 1 Cr at 2.39 Å
N ×8 at 0.6127 0.3377 0.0737; neighbours 2 Cr at 1.96 Å, 4 Mg at 2.13–2.28 Å
N ×8 at 0.3575 0.9091 0.4389; neighbours 2 Cr at 1.91 Å, 4 Mg at 2.16–2.44 Å
Volume 99.1 Å³ per formula unit, formation energy -0.509 eV/atom

ErCo3P2
Space group Pmmn (No. 59), 36 atoms in the conventional cell, origin choice 2
Cell: a = 3.659 Å, b = 10.471 Å, c = 12.117 Å
Er ×2 at 0.7500 0.2500 0.0239; neighbours 8 P at 2.81–3.70 Å, 10 Co at 2.84–3.17 Å, 4 Er at 3.66–3.78 Å
Er ×4 at 0.2500 0.5690 0.7059; neighbours 6 P at 2.78–2.84 Å, 10 Co at 2.85–3.39 Å, 4 Er at 3.66–3.79 Å
Co ×2 at 0.2500 0.2500 0.6602; neighbours 5 P at 2.27–2.52 Å, 8 Co at 2.65–2.78 Å, 2 Er at 3.39 Å
Co ×2 at 0.2500 0.2500 0.2034; neighbours 3 P at 2.17–2.22 Å, 6 Er at 2.84 Å
Co ×2 at 0.7500 0.2500 0.4876; neighbours 4 P at 2.18–2.23 Å, 6 Co at 2.53–2.78 Å, 2 Er at 3.01 Å
Co ×4 at 0.2500 0.0833 0.4954; neighbours 4 P at 2.22–2.29 Å, 5 Co at 2.53–2.65 Å, 3 Er at 3.01–3.05 Å
Co ×4 at 0.2500 0.0479 0.9311; neighbours 4 P at 2.24–2.35 Å, 4 Co at 2.64–2.67 Å, 4 Er at 2.99–3.17 Å
Co ×4 at 0.2500 0.6287 0.2090; neighbours 4 P at 2.24–2.33 Å, 5 Co at 2.54–2.73 Å, 3 Er at 2.95–3.09 Å
P ×2 at 0.2500 0.2500 0.3822; neighbours 5 Co at 2.17–2.23 Å, 4 Er at 2.84 Å
P ×2 at 0.2500 0.2500 0.8473; neighbours 7 Co at 2.27–2.35 Å, 2 Er at 2.81 Å
P ×4 at 0.2500 0.0631 0.1169; neighbours 5 Co at 2.22–2.30 Å, 5 Er at 2.82–3.70 Å
P ×4 at 0.2500 0.5958 0.3917; neighbours 7 Co at 2.18–2.52 Å, 2 Er at 2.78 Å
Volume 77.4 Å³ per formula unit, formation energy -0.975 eV/atom

MgNiO2
Space group R-3m (No. 166), 12 atoms in the conventional cell
Cell: a = 2.961 Å, c = 14.339 Å
Mg ×3 at 0.6667 0.3333 0.3333; neighbours 6 O at 2.08 Å
Ni ×3 at 0.3333 0.6667 0.1667; neighbours 6 O at 2.09 Å
O ×6 at 0.0000 0.0000 0.2508; neighbours 3 Mg at 2.08 Å, 3 Ni at 2.09 Å
Volume 36.3 Å³ per formula unit, formation energy -2.195 eV/atom

Cs2KMn3F12
Space group C2/c (No. 15), 72 atoms in the conventional cell
Cell: a = 13.023 Å, b = 7.531 Å, c = 12.503 Å, β = 108.65 °
Cs ×8 at 0.8085 0.7147 0.1751; neighbours 13 F at 2.92–3.67 Å
K ×4 at 0.0000 0.2263 0.2500; neighbours 10 F at 2.62–3.01 Å
Mn ×4 at 0.2500 0.7500 0.0000; neighbours 6 F at 1.82–2.13 Å
Mn ×4 at 0.0000 0.0000 0.0000; neighbours 6 F at 1.82–2.11 Å
Mn ×4 at 0.0000 0.5000 0.0000; neighbours 6 F at 1.80–2.11 Å
F ×8 at 0.5720 0.4608 0.1483; neighbours 1 Mn at 1.82 Å, 1 K at 2.69 Å, 2 Cs at 2.92–3.55 Å
F ×8 at 0.7981 0.3166 0.1477; neighbours 1 Mn at 1.82 Å, 1 K at 2.62 Å, 2 Cs at 3.02–3.06 Å
F ×8 at 0.1635 0.4241 0.5355; neighbours 2 Mn at 1.87–2.11 Å, 3 Cs at 3.45–3.67 Å
F ×8 at 0.0522 0.7348 0.5330; neighbours 2 Mn at 1.89–2.11 Å, 1 K at 3.01 Å, 2 Cs at 3.26–3.62 Å
F ×8 at 0.0120 0.4681 0.6464; neighbours 1 Mn at 1.80 Å, 1 K at 2.67 Å, 2 Cs at 3.00–3.11 Å
F ×8 at 0.6252 0.4463 0.9612; neighbours 2 Mn at 1.89–2.13 Å, 1 K at 2.93 Å, 2 Cs at 3.33–3.58 Å
Volume 290.5 Å³ per formula unit, formation energy -2.951 eV/atom

Ca4Sn3S10
Space group P1 (No. 1), 17 atoms in the conventional cell
Cell: a = 3.985 Å, b = 6.778 Å, c = 16.401 Å, α = 83.14 °, β = 83.06 °, γ = 89.94 °
Ca ×1 at 0.4585 0.3801 0.0831; neighbours 5 S at 2.73–2.94 Å
Ca ×1 at 0.5642 0.6401 0.8704; neighbours 7 S at 2.76–3.40 Å
Ca ×1 at 0.3075 0.1135 0.3919; neighbours 6 S at 2.77–2.93 Å
Ca ×1 at 0.6878 0.9403 0.6177; neighbours 6 S at 2.77–3.02 Å
Sn ×1 at 0.0001 0.0063 1.0000; neighbours 5 S at 2.42–2.58 Å
Sn ×1 at 0.1574 0.3615 0.6799; neighbours 4 S at 2.36–2.46 Å
Sn ×1 at 0.8367 0.6879 0.3325; neighbours 4 S at 2.34–2.47 Å
S ×1 at 0.4831 0.7829 0.0344; neighbours 2 Sn at 2.52 Å, 2 Ca at 2.75–2.95 Å
S ×1 at 0.0247 0.3826 0.9505; neighbours 1 Sn at 2.58 Å, 4 Ca at 2.86–2.94 Å
S ×1 at 0.0690 0.9244 0.8596; neighbours 1 Sn at 2.42 Å, 2 Ca at 2.76 Å
S ×1 at 0.9320 0.1205 0.1372; neighbours 1 Sn at 2.45 Å, 2 Ca at 2.73 Å
S ×1 at 0.6222 0.2124 0.7512; neighbours 2 Sn at 2.46 Å, 1 Ca at 3.02 Å
S ×1 at 0.1467 0.6996 0.7007; neighbours 1 Sn at 2.36 Å, 4 Ca at 2.81–3.40 Å
S ×1 at 0.3707 0.8459 0.2634; neighbours 2 Sn at 2.47 Å, 1 Ca at 2.93 Å
S ×1 at 0.8458 0.3513 0.3143; neighbours 1 Sn at 2.34 Å, 2 Ca at 2.77 Å
S ×1 at 0.2184 0.2136 0.5549; neighbours 1 Sn at 2.37 Å, 3 Ca at 2.82 Å
S ×1 at 0.7751 0.8369 0.4583; neighbours 1 Sn at 2.39 Å, 3 Ca at 2.77–2.86 Å
Volume 436.5 Å³ per formula unit, formation energy -1.231 eV/atom

NaSc2Ga2PS5O24
Space group P1 (No. 1), 105 atoms in the conventional cell
Cell: a = 8.195 Å, b = 8.212 Å, c = 22.710 Å, α = 90.09 °, β = 90.08 °, γ = 119.78 °
Na: neighbours 6 to 8 O at 2.28–3.04 Å
Sc: neighbours 6 O at 1.94–2.16 Å
Ga: neighbours 6 O at 1.83–2.02 Å
P: neighbours 4 O at 1.52–1.54 Å
S: neighbours 4 O at 1.45–1.48 Å
O: neighbours 0 to 1 S at 1.45–1.48 Å, 0 to 1 Ga at 1.83–2.02 Å, 0 to 1 P at 1.52–1.54 Å, 0 to 2 Na at 2.28–3.04 Å, 0 to 1 Sc at 1.94–2.16 Å
Volume 442.1 Å³ per formula unit, formation energy -2.193 eV/atom

Ca2H8P2O11
Space group P2_1/c (No. 14), 92 atoms in the conventional cell
Cell: a = 5.930 Å, b = 24.880 Å, c = 6.838 Å, β = 109.74 °
Ca ×4 at 0.8942 0.2934 0.8984; neighbours 7 O at 2.32–2.89 Å
Ca ×4 at 0.8006 0.9582 0.1010; neighbours 7 O at 2.28–2.63 Å
P ×4 at 0.9243 0.3340 0.4114; neighbours 4 O at 1.51–1.61 Å
P ×4 at 0.8084 0.4184 0.6480; neighbours 4 O at 1.51–1.61 Å
H ×4 at 0.4624 0.1865 0.6315; neighbours 1 O at 0.98 Å
H ×4 at 0.3867 0.1740 0.1363; neighbours 1 O at 0.97 Å
H ×4 at 0.6178 0.7334 0.3030; neighbours 1 O at 0.97 Å
H ×4 at 0.8093 0.0746 0.5200; neighbours 1 O at 0.98 Å
H ×4 at 0.7838 0.5795 0.0081; neighbours 1 O at 0.97 Å
H ×4 at 0.2353 0.5139 0.9484; neighbours 1 O at 0.97 Å
H ×4 at 0.2854 0.1692 0.7461; neighbours 1 O at 0.98 Å
H ×4 at 0.5206 0.5591 0.8914; neighbours 1 O at 0.98 Å
O ×4 at 0.3113 0.0542 0.5951; neighbours 2 H at 0.97 Å, 1 Ca at 2.41 Å
O ×4 at 0.7913 0.3104 0.1998; neighbours 1 P at 1.51 Å, 2 Ca at 2.38–2.89 Å
O ×4 at 0.1513 0.3638 0.4212; neighbours 1 P at 1.52 Å, 1 Ca at 2.38 Å
O ×4 at 0.8907 0.3853 0.8456; neighbours 1 P at 1.52 Å, 1 Ca at 2.32 Å
O ×4 at 0.2035 0.9516 0.3769; neighbours 2 H at 0.97 Å, 1 Ca at 2.50 Å
O ×4 at 0.0033 0.0441 0.1338; neighbours 1 P at 1.51 Å, 2 Ca at 2.28–2.42 Å
O ×4 at 0.5151 0.7020 0.2773; neighbours 2 H at 0.97 Å, 1 Ca at 2.32 Å
O ×4 at 0.2997 0.3085 0.1330; neighbours 2 H at 0.98 Å, 1 Ca at 2.43 Å
O ×4 at 0.2566 0.8770 0.0448; neighbours 2 P at 1.61 Å
O ×4 at 0.0312 0.7908 0.9222; neighbours 1 P at 1.52 Å, 2 Ca at 2.38 Å
O ×4 at 0.5843 0.0493 0.1187; neighbours 1 P at 1.51 Å, 2 Ca at 2.28–2.63 Å
Volume 237.4 Å³ per formula unit, formation energy -2.076 eV/atom

N2
Space group P1 (No. 1), 4 atoms in the conventional cell
Cell: a = 4.036 Å, b = 4.078 Å, c = 5.144 Å, α = 90.43 °, β = 91.15 °, γ = 90.28 °
N ×1 at 0.5945 0.8473 0.4940; neighbours 1 N at 1.10 Å
N ×1 at 0.0964 0.1523 0.9976; neighbours 1 N at 1.10 Å
N ×1 at 0.9066 0.3441 0.0019; neighbours 1 N at 1.10 Å
N ×1 at 0.4029 0.6563 0.5066; neighbours 1 N at 1.10 Å
Volume 42.3 Å³ per formula unit, formation energy -0.043 eV/atom